Polymorphs of H2TeO4 (calculated, from a machine-learned potential, ±5 kJ/mol)

1) Pc, 66.7 Å³ per formula unit, energy above the lowest 4.7 kJ/mol; a = 5.763 Å, b = 4.828 Å, c = 5.198 Å, β = 112.8 °
   Te (0.002, 0.251, 0.476): 6 O at 1.90–1.92 Å
   H (0.616, 0.054, 0.488): 1 O at 0.98 Å
   H (0.390, 0.515, 0.254): 1 O at 0.98 Å
   O (0.667, 0.113, 0.336): 1 H at 0.98 Å, 1 Te at 1.90 Å
   O (0.333, 0.612, 0.075): 1 H at 0.98 Å, 1 Te at 1.90 Å
   O (0.112, 0.940, 0.323): 2 Te at 1.90–1.92 Å
   O (0.892, 0.436, 0.126): 2 Te at 1.91 Å

2) P2_1/c, 65.8 Å³ per formula unit, energy above the lowest 0.0 kJ/mol; a = 5.853 Å, b = 4.821 Å, c = 5.197 Å, β = 116.1 °
   Te (0.500, 0.500, 0.500): 6 O at 1.90–1.91 Å
   H (0.107, 0.739, 0.410): 1 O at 0.98 Å
   O (0.163, 0.633, 0.288): 1 H at 0.98 Å, 1 Te at 1.90 Å
   O (0.610, 0.815, 0.750): 2 Te at 1.91 Å

---

Polymorphs of HPTeO5

A) P1, 118.6 Å³ per formula unit, energy above the lowest 390.5 kJ/mol
   Te: 2 O at 1.96–2.35 Å
   P: 4 O at 1.46–1.64 Å, 1 P at 2.36 Å
   H: 1 O at 0.98 Å
   O: 0 to 1 H at 0.98 Å, 0 to 1 O at 1.44–1.49 Å, 0 to 2 P at 1.46–1.64 Å, 0 to 1 Te at 1.96–2.35 Å
B) P1, 102.8 Å³ per formula unit, energy above the lowest 0.0 kJ/mol
   Te: 5 O at 1.88–2.16 Å
   P: 4 O at 1.52–1.55 Å
   H: 1 O at 0.97 Å
   O: 0 to 1 H at 0.97 Å, 1 Te at 1.88–2.16 Å, 0 to 1 P at 1.52–1.55 Å

---

Lowest-energy products of mixtures of solids, 0 K

K2Te + 2 Cs = 2 K + Cs2Te
Formation energies (kJ/mol): K2Te -343.2; Cs 0.0; K 0.0; Cs2Te -354.6.
ΔE = 2×(0.0) + 1×(-354.6) − 1×(-343.2) − 2×(0.0) ≈ -11 ± 18 kJ/mol

HfF4 + MnF4: no products of lower energy found

HoF3 + SbF5: no products of lower energy found

AlF3 + Hg2F2: no products of lower energy found

PdF4 + 2 Ca = Pd + 2 CaF2
Formation energies (kJ/mol): PdF4 -547.2; Ca 0.0; Pd 0.0; CaF2 -1232.7.
ΔE = 1×(0.0) + 2×(-1232.7) − 1×(-547.2) − 2×(0.0) ≈ -1918 ± 13 kJ/mol

CaO + Cr2O3 = CaCr2O4
Formation energies (kJ/mol): CaO -635.3; Cr2O3 -1133.5; CaCr2O4 -1823.6.
ΔE = 1×(-1823.6) − 1×(-635.3) − 1×(-1133.5) ≈ -55 ± 11 kJ/mol

HfSe2 + Al2Se3: no products of lower energy found

PmBr3 + 3 Li = Pm + 3 LiBr
Formation energies (kJ/mol): PmBr3 -796.3; Li 0.0; Pm 0.0; LiBr -344.7.
ΔE = 1×(0.0) + 3×(-344.7) − 1×(-796.3) − 3×(0.0) ≈ -238 ± 13 kJ/mol

---

Reaction energies between solids at 0 K

3 K2Te + 2 GaCl3 = 6 KCl + Ga2Te3
Formation energies (kJ/mol): K2Te -343.2; GaCl3 -522.1; KCl -436.9; Ga2Te3 -197.2.
ΔE = 6×(-436.9) + 1×(-197.2) − 3×(-343.2) − 2×(-522.1) ≈ -745 ± 50 kJ/mol

3 Li2S + 2 AlI3 = 6 LiI + Al2S3
Formation energies (kJ/mol): Li2S -447.1; AlI3 -302.9; LiI -272.1; Al2S3 -638.2.
ΔE = 6×(-272.1) + 1×(-638.2) − 3×(-447.1) − 2×(-302.9) ≈ -324 ± 40 kJ/mol

Rb2O + BeF2 = 2 RbF + BeO
Formation energies (kJ/mol): Rb2O -324.0; BeF2 -1035.1; RbF -557.6; BeO -610.8.
ΔE = 2×(-557.6) + 1×(-610.8) − 1×(-324.0) − 1×(-1035.1) ≈ -367 ± 10 kJ/mol

3 RbCl + LaBr3 = 3 RbBr + LaCl3
Formation energies (kJ/mol): RbCl -436.0; LaBr3 -885.0; RbBr -388.6; LaCl3 -1075.6.
ΔE = 3×(-388.6) + 1×(-1075.6) − 3×(-436.0) − 1×(-885.0) ≈ -48 ± 7 kJ/mol

---

K2Te + Pr2Te3 = 2 KPrTe2   -0.94 ± 0.2 eV
CoS + Na2S = Na2CoS2   -0.08 ± 0.11 eV
GeSe2 + 4 Ag2Se = Ag8GeSe6   -0.58 ± 0.5 eV
Na2O + Tb2O3 = 2 NaTbO2   -0.96 ± 0.13 eV

---

Polymorphs of KTeO7 (±6 kJ/mol)

a) P2_1/c, 171.3 Å³ per formula unit, relative energy 0.0 kJ/mol; a = 10.110 Å, b = 5.660 Å, c = 13.268 Å, β = 115.5 °
   K: 8 O at 2.65–3.53 Å
   Te: 3 O at 1.81–2.04 Å
   O: 0 to 2 O at 1.21–1.57 Å, 0 to 2 K at 2.65–3.53 Å, 0 to 1 Te at 1.81–2.04 Å
b) P2_1/c, 168.7 Å³ per formula unit, relative energy 8.9 kJ/mol; a = 8.077 Å, b = 6.149 Å, c = 13.638 Å, β = 95.1 °
   K: 8 O at 2.65–3.46 Å
   Te: 3 O at 1.81–2.01 Å
   O: 0 to 1 Te at 1.81–2.01 Å, 0 to 2 K at 2.65–3.46 Å, 0 to 1 O at 1.21–1.23 Å